## Crystal structures (computed, ±1.2 kcal/mol per atom)

PbI2
Space group P-3m1 (No. 164), 3 atoms in the conventional cell
Cell: a = 4.505 Å, c = 6.968 Å
Pb ×1 at 0.0000 0.0000 0.0000; neighbours 6 I at 3.21 Å
I ×2 at 0.6667 0.3333 0.7290; neighbours 3 Pb at 3.21 Å
Volume 122.4 Å³ per formula unit, formation energy -42 kcal/mol
Same arrangement of atoms: CdCl2, MnO2, Ag2O, SnS2

MgGa
Space group Pmmn (No. 59), 4 atoms in the conventional cell, origin choice 2
Cell: a = 3.144 Å, b = 5.121 Å, c = 4.813 Å
Mg ×2 at 0.2500 0.7500 0.9024; neighbours 6 Ga at 2.85–2.97 Å, 6 Mg at 3.14 Å
Ga ×2 at 0.7500 0.7500 0.4097; neighbours 6 Mg at 2.85–2.97 Å
Volume 38.8 Å³ per formula unit, formation energy -3 kcal/mol

---

## Lowest-energy products of mixtures of solids, 0 K

PbI2 + LiI: no products of lower energy found

As2O3 + 2 Sm = 2 As + Sm2O3
Formation energies (eV): As2O3 -6.90; Sm 0.00; As 0.00; Sm2O3 -18.84.
ΔE = 2×(0.00) + 1×(-18.84) − 1×(-6.90) − 2×(0.00) = -11.94 ± 0.14 eV

3 PtI4 + 4 Tb = 3 Pt + 4 TbI3
Formation energies (eV): PtI4 -0.633; Tb 0.000; Pt 0.000; TbI3 -6.008.
ΔE = 3×(0.000) + 4×(-6.008) − 3×(-0.633) − 4×(0.000) ≈ -22.13 ± 0.4 eV

---

## Crystal structure (±0.7 kcal/mol per atom)

PbI2
Space group P6_3mc (No. 186), 12 atoms in the conventional cell
Cell: a = 4.519 Å, c = 27.798 Å
Pb ×2 at 0.3333 0.6667 0.7502; neighbours 6 I at 3.21 Å
Pb ×2 at 0.3333 0.6667 0.9998; neighbours 6 I at 3.21 Å
I ×2 at 0.3333 0.6667 0.1826; neighbours 3 Pb at 3.21 Å
I ×2 at 0.0000 0.0000 0.8178; neighbours 3 Pb at 3.22 Å
I ×2 at 0.0000 0.0000 0.0674; neighbours 3 Pb at 3.21 Å
I ×2 at 0.6667 0.3333 0.9322; neighbours 3 Pb at 3.22 Å
Volume 122.9 Å³ per formula unit, formation energy -42 kcal/mol
Same arrangement of atoms: CdI2, CeSe2

---

## Lowest-energy products of mixtures of solids, 0 K

PbI2 + Ga: no products of lower energy found

2 ZrO2 + Pr2O3 -> Pr2Zr2O7
Formation energies (eV): ZrO2 -11.40; Pr2O3 -18.63; Pr2Zr2O7 -42.19.
ΔE = 1×(-42.19) − 2×(-11.40) − 1×(-18.63) = -0.76 ± 0.18 eV

NiI2 + HgI2: no products of lower energy found

2 Si3N4 + 12 EuN -> N2 + 6 Eu2SiN3
Formation energies (eV): Si3N4 -8.7518; EuN -2.4581; N2 0.0000; Eu2SiN3 -8.1109.
ΔE = 1×(0.0000) + 6×(-8.1109) − 2×(-8.7518) − 12×(-2.4581) ≈ -1.66 ± 3 eV

PbSe2 + MnSe -> MnSe2 + PbSe
Formation energies (eV): PbSe2 -0.969; MnSe -1.915; MnSe2 -2.101; PbSe -1.014.
ΔE = 1×(-2.101) + 1×(-1.014) − 1×(-0.969) − 1×(-1.915) ≈ -0.23 ± 0.15 eV

3 FeI2 + 11 Pt -> 3 FePt3 + 2 PtI3
Formation energies (eV): FeI2 -1.185; Pt 0.000; FePt3 -1.006; PtI3 -0.542.
ΔE = 3×(-1.006) + 2×(-0.542) − 3×(-1.185) − 11×(0.000) ≈ -0.55 ± 0.4 eV

RuO2 + Ta2O5: no products of lower energy found

3 TaI5 + 5 Tb -> 3 Ta + 5 TbI3
Formation energies (eV): TaI5 -3.0412; Tb 0.0000; Ta 0.0000; TbI3 -6.0076.
ΔE = 3×(0.0000) + 5×(-6.0076) − 3×(-3.0412) − 5×(0.0000) ≈ -20.91 ± 0.5 eV

---

## Crystal structure (±5 kJ/mol per atom)

PbH6CNI3
Space group Pnma (No. 62), 48 atoms in the conventional cell
Cell: a = 8.721 Å, b = 12.578 Å, c = 8.554 Å
H ×4 at 0.4482 0.7500 0.8038; neighbours 1 C at 1.09 Å
H ×8 at 0.3465 0.6790 0.9514; neighbours 1 C at 1.08 Å
H ×8 at 0.6173 0.6841 0.0018; neighbours 1 N at 1.03 Å
H ×4 at 0.4750 0.2500 0.8580; neighbours 1 N at 1.03 Å
Pb ×4 at 0.0000 0.5000 0.0000; neighbours 6 I at 3.18 Å
C ×4 at 0.4124 0.7500 0.9254; neighbours 3 H at 1.08 Å, 1 N at 1.49 Å
I ×4 at 0.9798 0.7500 0.0551; neighbours 2 Pb at 3.18 Å
I ×8 at 0.6809 0.5157 0.8219; neighbours 2 Pb at 3.18 Å
N ×4 at 0.4482 0.2500 0.9750; neighbours 3 H at 1.03 Å, 1 C at 1.49 Å
Volume 234.6 Å³ per formula unit, formation energy -462 kJ/mol

---

## Crystal structure (±0.03 eV/atom)

### PbI6
Space group P1 (No. 1), 7 atoms in the conventional cell
Cell: a = 4.294 Å, b = 7.827 Å, c = 18.502 Å, α = 95.86 °, β = 94.55 °, γ = 102.41 °
Pb ×1 at 0.8245 0.1897 0.9177
I ×1 at 0.2933 0.2816 0.8086
I ×1 at 0.8712 0.7540 0.2059
I ×1 at 0.4030 0.3248 0.0572
I ×1 at 0.7908 0.6005 0.9837
I ×1 at 0.1209 0.8421 0.8926
I ×1 at 0.6963 0.0072 0.1344
Volume 600.9 Å³ per formula unit, formation energy -0.139 eV/atom

---

## Polymorphs of PbH4NI3 (±6 kJ/mol)

A) P1, 245.9 Å³ per formula unit, energy above the lowest 42.3 kJ/mol; a = 6.240 Å, b = 6.303 Å, c = 6.303 Å, α = 83.0 °, β = 88.7 °, γ = 88.7 °
   H: 1 N at 1.02 Å
   Pb: 6 I at 3.02–3.40 Å
   I: 2 Pb at 3.02–3.40 Å
   N: 4 H at 1.02 Å

B) Pnma, 205.2 Å³ per formula unit, energy above the lowest 0.0 kJ/mol; a = 10.318 Å, b = 4.708 Å, c = 16.903 Å
   H: 1 N at 1.02 Å
   Pb: 6 I at 3.07–3.30 Å
   I: 1 to 3 Pb at 3.07–3.30 Å
   N: 4 H at 1.02 Å

---

## Lowest-energy products of mixtures of solids, 0 K

PbI2 + AsI3: no products of lower energy found
3 IrO2 + 9 WO2 → WIr3 + 8 WO3   -855 ± 60 kJ/mol
ThS2 + SnS: no products of lower energy found
MoSe2 + Sn: no products of lower energy found
SbCl3 + PmCl3: no products of lower energy found
Tb2Te3 + 2 Sc → Sc2Te + 2 TbTe   -81 ± 30 kJ/mol

---

## Polymorphs of PbH6CNI3 (±7 meV/atom)

1) Pnma, 237.8 Å³ per formula unit, energy above the lowest 1 meV/atom
   H: 0 to 1 C at 1.09 Å, 0 to 1 N at 1.02 Å
   Pb: 6 I at 3.17 Å
   C: 3 H at 1.09 Å, 1 N at 1.49 Å
   I: 2 Pb at 3.17 Å
   N: 3 H at 1.02 Å, 1 C at 1.49 Å
2) P1, 241.2 Å³ per formula unit, energy above the lowest 1 meV/atom
   H: 0 to 1 C at 1.08 Å, 0 to 1 N at 1.02 Å
   Pb: 6 I at 3.10–3.28 Å
   C: 3 H at 1.08 Å, 1 N at 1.48 Å
   I: 2 Pb at 3.10–3.28 Å
   N: 3 H at 1.02 Å, 1 C at 1.48 Å
3) Pm, 247.4 Å³ per formula unit, energy above the lowest 10 meV/atom
   H: 0 to 1 C at 1.09 Å, 0 to 1 N at 1.02 Å
   Pb: 6 I at 3.03–3.30 Å
   C: 3 H at 1.09 Å, 1 N at 1.49 Å
   I: 2 Pb at 3.03–3.30 Å
   N: 3 H at 1.02 Å, 1 C at 1.49 Å
4) Pnma, 234.6 Å³ per formula unit, energy above the lowest 0 meV/atom
   H: 0 to 1 C at 1.08 Å, 0 to 1 N at 1.03 Å
   Pb: 6 I at 3.18 Å
   C: 3 H at 1.08 Å, 1 N at 1.49 Å
   I: 2 Pb at 3.18 Å
   N: 3 H at 1.03 Å, 1 C at 1.49 Å
5) Cc, 241.2 Å³ per formula unit, energy above the lowest 1 meV/atom
   H: 0 to 1 C at 1.08 Å, 0 to 1 N at 1.02 Å
   Pb: 6 I at 3.10–3.24 Å
   C: 3 H at 1.08 Å, 1 N at 1.49 Å
   I: 2 Pb at 3.10–3.24 Å
   N: 3 H at 1.02 Å, 1 C at 1.49 Å

---

## Lowest-energy products of mixtures of solids, 0 K

2 PbI2 + Hf → 2 Pb + HfI4
Formation energies (eV): PbI2 −1.81; Hf 0.00; Pb 0.00; HfI4 −5.14.
ΔE = 2×(0.00) + 1×(−5.14) − 2×(−1.81) − 1×(0.00) = −1.52 ± 0.14 eV

PmCl3 + Sn: no products of lower energy found

Cr2O3 + Np2O5: no products of lower energy found